Relaxed crystal structure (calculated, ±3 kJ/mol per atom)

### BaSrSmNbO6
Space group P222 (No. 16), 40 atoms in the conventional cell
Cell: a = 8.370 Å, b = 8.423 Å, c = 8.430 Å
Ba ×1 at 0.5000 0.5000 0.0000
Ba ×1 at 0.0000 0.0000 0.5000
Ba ×1 at 0.0000 0.5000 0.0000
Ba ×1 at 0.5000 0.5000 0.5000
Sr ×1 at 0.0000 0.5000 0.5000
Sr ×1 at 0.5000 0.0000 0.5000
Sr ×1 at 0.0000 0.0000 0.0000
Sr ×1 at 0.5000 0.0000 0.0000
Sm ×4 at 0.2497 0.2486 0.7491
Nb ×4 at 0.7517 0.7544 0.2495
O ×4 at 0.2827 0.5192 0.7400
O ×4 at 0.5180 0.2114 0.7869
O ×4 at 0.2140 0.2602 0.0169
O ×4 at 0.2043 0.9841 0.7688
O ×4 at 0.9818 0.2857 0.7069
O ×4 at 0.2896 0.2222 0.4818
Volume 148.6 Å³ per formula unit, formation energy -3241 kJ/mol


Relaxed crystal structures (±0.03 eV/atom)

### Ca3Ga2Fe2O10
Space group Pc (No. 7), 34 atoms in the conventional cell
Cell: a = 5.802 Å, b = 5.435 Å, c = 14.342 Å, β = 111.51 °
Ca ×2 at 0.9361 0.7311 0.8828; neighbours 8 O at 2.22–2.92 Å
Ca ×2 at 0.0664 0.7799 0.1135; neighbours 8 O at 2.25–3.11 Å
Ca ×2 at 0.3718 0.7625 0.4108; neighbours 8 O at 2.34–2.97 Å
Ga ×2 at 0.6627 0.8165 0.2477; neighbours 4 O at 1.82–1.87 Å
Ga ×2 at 0.3484 0.3112 0.2443; neighbours 4 O at 1.80–1.88 Å
Fe ×2 at 0.5121 0.7503 0.0039; neighbours 6 O at 1.77–2.34 Å
Fe ×2 at 0.9683 0.7341 0.5027; neighbours 6 O at 1.79–2.48 Å
O ×2 at 0.6226 0.8510 0.7474; neighbours 2 Ga at 1.80–1.82 Å, 1 Ca at 2.22 Å
O ×2 at 0.2976 0.0436 0.5222; neighbours 2 Fe at 1.77–2.48 Å, 3 Ca at 2.36–2.61 Å
O ×2 at 0.7073 0.7124 0.1351; neighbours 1 Ga at 1.82 Å, 1 Fe at 1.82 Å, 1 Ca at 2.25 Å
O ×2 at 0.2099 0.4847 0.0181; neighbours 2 Fe at 1.79–2.34 Å, 3 Ca at 2.41–2.47 Å
O ×2 at 0.7069 0.5144 0.9723; neighbours 2 Fe at 1.87–1.96 Å, 3 Ca at 2.36–2.73 Å
O ×2 at 0.9396 0.2644 0.8586; neighbours 1 Ga at 1.85 Å, 1 Fe at 2.01 Å, 3 Ca at 2.34–2.92 Å
O ×2 at 0.3843 0.3453 0.7536; neighbours 2 Ga at 1.87 Å, 2 Ca at 2.28–2.36 Å
O ×2 at 0.3038 0.7698 0.8627; neighbours 1 Ga at 1.86 Å, 1 Fe at 1.94 Å, 3 Ca at 2.26–2.97 Å
O ×2 at 0.7583 0.9985 0.4763; neighbours 2 Fe at 1.83–2.12 Å, 3 Ca at 2.44–2.46 Å
O ×2 at 0.0686 0.2127 0.1398; neighbours 1 Ga at 1.84 Å, 1 Fe at 1.86 Å, 2 Ca at 2.38–3.11 Å
Volume 210.4 Å³ per formula unit, formation energy -2.286 eV/atom

### KTeO4
Space group P2_1/c (No. 14), 48 atoms in the conventional cell
Cell: a = 6.746 Å, b = 8.061 Å, c = 15.856 Å, β = 104.26 °
K ×4 at 0.1479 0.6453 0.1168; neighbours 6 O at 2.60–2.91 Å
K ×4 at 0.1110 0.2352 0.2148; neighbours 9 O at 2.70–3.19 Å
Te ×4 at 0.4074 0.6007 0.9133; neighbours 5 O at 1.80–2.14 Å
Te ×4 at 0.1853 0.0057 0.9545; neighbours 4 O at 1.82–2.16 Å
O ×4 at 0.6180 0.6230 0.8633; neighbours 1 Te at 1.80 Å, 2 K at 2.65–2.70 Å
O ×4 at 0.4602 0.6298 0.0347; neighbours 2 Te at 1.88–2.14 Å, 1 K at 2.74 Å
O ×4 at 0.2948 0.8149 0.8893; neighbours 2 Te at 1.89–2.09 Å, 1 K at 2.86 Å
O ×4 at 0.0006 0.8470 0.9811; neighbours 2 Te at 1.90–2.16 Å, 2 K at 2.68–3.08 Å
O ×4 at 0.0423 0.0800 0.8489; neighbours 1 Te at 1.82 Å, 3 K at 2.68–2.83 Å
O ×4 at 0.4760 0.8875 0.1676; neighbours 1 O at 1.20 Å, 2 K at 2.91–3.19 Å
O ×4 at 0.8183 0.5108 0.1434; neighbours 1 Te at 1.81 Å, 3 K at 2.60–3.00 Å
O ×4 at 0.4353 0.0172 0.1971; neighbours 1 O at 1.20 Å, 1 K at 2.87 Å
Volume 104.5 Å³ per formula unit, formation energy -1.190 eV/atom